Relaxed crystal structures (calculated, ±3 kJ/mol per atom)

XeAsNSF10
Space group Pbca (No. 61), 112 atoms in the conventional cell
Cell: a = 8.741 Å, b = 12.406 Å, c = 16.114 Å
As ×8 at 0.2231 0.5914 0.6365
S ×8 at 0.7860 0.3449 0.0596
Xe ×8 at 0.9499 0.1803 0.2091
N ×8 at 0.3167 0.2512 0.8971
F ×8 at 0.1367 0.1522 0.9868
F ×8 at 0.0307 0.5878 0.6593
F ×8 at 0.2384 0.4561 0.6584
F ×8 at 0.6133 0.6190 0.4892
F ×8 at 0.6842 0.5623 0.9657
F ×8 at 0.2367 0.3772 0.2383
F ×8 at 0.4337 0.8781 0.8012
F ×8 at 0.7902 0.2274 0.8854
F ×8 at 0.2271 0.9523 0.3977
F ×8 at 0.4165 0.9040 0.1143
Volume 218.4 Å³ per formula unit, formation energy -1924 kJ/mol

As2N2Se3F12
Space group P1 (No. 1), 38 atoms in the conventional cell
Cell: a = 7.590 Å, b = 7.659 Å, c = 10.808 Å, α = 87.16 °, β = 84.65 °, γ = 69.02 °
As ×1 at 0.0875 0.9101 0.5071
As ×1 at 0.0986 0.8986 0.9977
As ×1 at 0.7648 0.5165 0.7548
As ×1 at 0.4694 0.2494 0.2462
Se ×1 at 0.5586 0.0593 0.6400
Se ×1 at 0.9191 0.4836 0.3553
Se ×1 at 0.5248 0.0429 0.8577
Se ×1 at 0.9586 0.4796 0.1377
Se ×1 at 0.3010 0.4243 0.7542
Se ×1 at 0.5625 0.7156 0.2356
N ×1 at 0.3712 0.2668 0.8784
N ×1 at 0.7345 0.6259 0.1135
N ×1 at 0.4124 0.2867 0.6260
N ×1 at 0.6872 0.6285 0.3661
F ×1 at 0.2115 0.7009 0.5782
F ×1 at 0.2256 0.8356 0.3706
F ×1 at 0.9610 0.1177 0.4352
F ×1 at 0.9486 0.9841 0.6425
F ×1 at 0.9287 0.8130 0.4641
F ×1 at 0.2457 0.0064 0.5495
F ×1 at 0.0184 0.8384 0.1418
F ×1 at 0.1849 0.9524 0.8538
F ×1 at 0.0410 0.1255 0.0432
F ×1 at 0.8782 0.9509 0.9458
F ×1 at 0.1580 0.6687 0.9527
F ×1 at 0.3221 0.8451 0.0492
F ×1 at 0.6078 0.5849 0.6415
F ×1 at 0.3867 0.4139 0.3602
F ×1 at 0.9254 0.4527 0.8666
F ×1 at 0.5449 0.0841 0.1313
F ×1 at 0.5808 0.6056 0.8661
F ×1 at 0.3886 0.4236 0.1361
F ×1 at 0.7887 0.7349 0.7424
F ×1 at 0.2483 0.2246 0.2576
F ×1 at 0.9493 0.4339 0.6421
F ×1 at 0.5441 0.0738 0.3560
F ×1 at 0.7381 0.3032 0.7693
F ×1 at 0.6855 0.2765 0.2337
Volume 292.0 Å³ per formula unit, formation energy -2827 kJ/mol

AsN2Se3F6
Space group P-1 (No. 2), 48 atoms in the conventional cell
Cell: a = 8.271 Å, b = 10.175 Å, c = 10.407 Å, α = 80.44 °, β = 82.27 °, γ = 68.47 °
As ×2 at 0.7886 0.3990 0.3197
As ×2 at 0.2199 0.1308 0.8470
Se ×2 at 0.3218 0.6930 0.0035
Se ×2 at 0.2872 0.4691 0.0831
Se ×2 at 0.2723 0.9751 0.5235
Se ×2 at 0.6706 0.8128 0.5692
Se ×2 at 0.2937 0.6334 0.2982
Se ×2 at 0.7427 0.9644 0.7706
N ×2 at 0.7220 0.5149 0.7493
N ×2 at 0.2377 0.9307 0.3748
N ×2 at 0.6901 0.2535 0.8418
N ×2 at 0.6981 0.8238 0.7321
F ×2 at 0.7037 0.5620 0.3749
F ×2 at 0.9475 0.4430 0.2207
F ×2 at 0.0777 0.2752 0.7606
F ×2 at 0.0790 0.6692 0.5531
F ×2 at 0.3475 0.5349 0.8095
F ×2 at 0.9158 0.8392 0.0123
F ×2 at 0.6728 0.7675 0.1141
F ×2 at 0.8811 0.9753 0.1944
F ×2 at 0.6393 0.9013 0.2963
F ×2 at 0.3761 0.6477 0.5860
F ×2 at 0.3659 0.9813 0.9282
F ×2 at 0.8639 0.2339 0.2656
Volume 200.2 Å³ per formula unit, formation energy -1258 kJ/mol